Relaxed crystal structures (computed, ±5 kJ/mol per atom)

### K2AgVSe2
Space group Fddd (No. 70), 96 atoms in the conventional cell, origin choice 2
Cell: a = 9.335 Å, b = 11.915 Å, c = 24.010 Å
K ×32 at 0.5448 0.2383 0.4008; neighbours 4 Se at 3.38–3.69 Å
V ×16 at 0.0000 0.7500 0.2500; neighbours 4 Se at 2.62–2.77 Å
Ag ×16 at 0.0000 0.2500 0.2500; neighbours 2 Se at 2.45 Å
Se ×32 at 0.0195 0.9518 0.2078; neighbours 1 Ag at 2.45 Å, 2 V at 2.62–2.77 Å, 4 K at 3.38–3.69 Å
Volume 166.9 Å³ per formula unit, formation energy -206 kJ/mol

### K2AgVSe4
Space group C2/c (No. 15), 32 atoms in the conventional cell
Cell: a = 13.183 Å, b = 5.932 Å, c = 13.144 Å, β = 119.99 °
K ×8 at 0.3175 0.8714 0.3842; neighbours 8 Se at 3.33–3.76 Å
V ×4 at 0.0000 0.3750 0.7500; neighbours 4 Se at 2.31 Å
Ag ×4 at 0.0000 0.8754 0.7500; neighbours 4 Se at 2.60 Å
Se ×8 at 0.6641 0.9151 0.3708; neighbours 1 V at 2.31 Å, 1 Ag at 2.60 Å, 4 K at 3.33–3.76 Å
Se ×8 at 0.5459 0.6663 0.6303; neighbours 1 V at 2.31 Å, 1 Ag at 2.60 Å, 4 K at 3.34–3.71 Å
Volume 222.6 Å³ per formula unit, formation energy -718 kJ/mol

### LaAg5
Space group P-3m1 (No. 164), 12 atoms in the conventional cell
Cell: a = 5.580 Å, c = 8.996 Å
La ×2 at 0.6667 0.3333 0.4098; neighbours 13 Ag at 3.19–3.55 Å, 3 La at 3.61 Å
Ag ×1 at 0.0000 0.0000 0.0000; neighbours 12 Ag at 2.69–3.24 Å
Ag ×1 at 0.0000 0.0000 0.5000; neighbours 6 Ag at 2.88 Å, 6 La at 3.32 Å
Ag ×6 at 0.8297 0.1703 0.7629; neighbours 9 Ag at 2.69–3.29 Å, 3 La at 3.19–3.55 Å
Ag ×2 at 0.3333 0.6667 0.9569; neighbours 15 Ag at 2.97–3.31 Å, 1 La at 3.30 Å
Volume 121.3 Å³ per formula unit, formation energy -21 kJ/mol